## Relaxed crystal structures (computed, machine-learned potential, ±1.2 kcal/mol per atom)

Li7CoMn4O12
Space group Pm (No. 6), 24 atoms in the conventional cell
Cell: a = 8.378 Å, b = 2.820 Å, c = 9.593 Å, β = 115.80 °
Li ×1 at 0.8303 0.0000 0.6516
Li ×1 at 0.7969 0.5000 0.1744
Li ×1 at 0.5236 0.5000 0.4810
Li ×1 at 0.4887 0.0000 0.0158
Li ×1 at 0.1751 0.0000 0.3394
Li ×1 at 0.1688 0.5000 0.8334
Li ×1 at 0.6506 0.0000 0.3185
Mn ×1 at 0.0176 0.0000 0.0086
Mn ×1 at 0.9780 0.5000 0.4948
Mn ×1 at 0.6742 0.5000 0.8345
Mn ×1 at 0.3279 0.0000 0.6631
Co ×1 at 0.3429 0.5000 0.1731
O ×1 at 0.9462 0.5000 0.8609
O ×1 at 0.9238 0.0000 0.3486
O ×1 at 0.6027 0.0000 0.6841
O ×1 at 0.5602 0.5000 0.1604
O ×1 at 0.2375 0.5000 0.5118
O ×1 at 0.2441 0.0000 0.0161
O ×1 at 0.7693 0.5000 0.4997
O ×1 at 0.7710 0.0000 0.9901
O ×1 at 0.4089 0.0000 0.3195
O ×1 at 0.4050 0.5000 0.8152
O ×1 at 0.0913 0.5000 0.1566
O ×1 at 0.0655 0.0000 0.6487
Volume 204.1 Å³ per formula unit, formation energy -1141 kcal/mol

TlNb6Se8
Space group P-3 (No. 147), 15 atoms in the conventional cell
Cell: a = 10.037 Å, c = 3.458 Å
Nb ×6 at 0.1069 0.6200 0.7514
Tl ×1 at 0.0000 0.0000 0.0000
Se ×6 at 0.2794 0.9390 0.7472
Se ×2 at 0.6667 0.3333 0.7490
Volume 301.7 Å³ per formula unit, formation energy -342 kcal/mol

Ce3Pd4
Space group R-3 (No. 148), 42 atoms in the conventional cell
Cell: a = 13.616 Å, c = 5.744 Å
Ce ×18 at 0.4990 0.1231 0.0949
Pd ×3 at 0.3333 0.6667 0.6667
Pd ×3 at 0.3333 0.6667 0.1667
Pd ×18 at 0.3890 0.4468 0.3884
Volume 153.7 Å³ per formula unit, formation energy -139 kcal/mol

Mg14CuBi
Space group Amm2 (No. 38), 32 atoms in the conventional cell
Cell: a = 10.160 Å, b = 6.413 Å, c = 10.901 Å
Mg ×2 at 0.0000 0.5000 0.6647
Mg ×2 at 0.0000 0.0000 0.6640
Mg ×4 at 0.5000 0.2501 0.9077
Mg ×4 at 0.0000 0.2528 0.9168
Mg ×8 at 0.2589 0.2392 0.0845
Mg ×4 at 0.2565 0.5000 0.8314
Mg ×4 at 0.2448 0.0000 0.8358
Cu ×2 at 0.5000 0.5000 0.6885
Bi ×2 at 0.5000 0.0000 0.6620
Volume 355.1 Å³ per formula unit, formation energy 2 kcal/mol

---

## Relaxed crystal structures (±0.05 eV per atom)

### NaSrPrSbO6
Space group Pnnn (No. 48), 40 atoms in the conventional cell, origin choice 2
Cell: a = 8.106 Å, b = 8.181 Å, c = 8.202 Å
Na ×2 at 0.7500 0.7500 0.7500
Na ×2 at 0.2500 0.7500 0.2500
Sr ×2 at 0.7500 0.2500 0.2500
Sr ×2 at 0.2500 0.2500 0.7500
Pr ×4 at 0.0000 0.0000 0.0000
Sb ×4 at 0.5000 0.5000 0.5000
O ×8 at 0.5504 0.7363 0.5182
O ×8 at 0.7366 0.4464 0.5278
O ×8 at 0.4544 0.4903 0.7368
Volume 136.0 Å³ per formula unit, formation energy -25.79 eV per formula unit

### Li2AlSi
Space group P-3m1 (No. 164), 8 atoms in the conventional cell
Cell: a = 4.221 Å, c = 8.292 Å
Li ×2 at 0.6667 0.3333 0.5919
Li ×2 at 0.3333 0.6667 0.0516
Al ×2 at 0.0000 0.0000 0.8297
Si ×2 at 0.3333 0.6667 0.7349
Volume 64.0 Å³ per formula unit, formation energy -0.87 eV per formula unit

### SrCaCrNbO6
Space group Pc (No. 7), 20 atoms in the conventional cell
Cell: a = 5.485 Å, b = 5.513 Å, c = 9.503 Å, β = 125.20 °
Sr ×2 at 0.7466 0.7309 0.2497
Ca ×2 at 0.2584 0.7856 0.7513
Nb ×2 at 0.9997 0.2519 0.4997
Cr ×2 at 0.5003 0.7489 0.5003
O ×2 at 0.6773 0.4633 0.4638
O ×2 at 0.3033 0.0259 0.5275
O ×2 at 0.7460 0.9748 0.4709
O ×2 at 0.2486 0.5363 0.5367
O ×2 at 0.1978 0.2347 0.7498
O ×2 at 0.8221 0.2591 0.2502
Volume 117.4 Å³ per formula unit, formation energy -30.73 eV per formula unit

### Ba2CdB6O12
Space group R-3 (No. 148), 63 atoms in the conventional cell
Cell: a = 7.119 Å, c = 17.103 Å
Ba ×6 at 0.0000 0.0000 0.7904
Cd ×3 at 0.6667 0.3333 0.3333
B ×18 at 0.7806 0.8282 0.5861
O ×18 at 0.5800 0.6639 0.5807
O ×18 at 0.9545 0.7880 0.5881
Volume 250.2 Å³ per formula unit, formation energy -59.26 eV per formula unit
Same arrangement of atoms: Ba2CaB6O12, Ba2MnB6O12